Relaxed crystal structure (computed, ±4 kJ/mol per atom)

ThAsTe
Space group P4/nmm (No. 129), 6 atoms in the conventional cell, origin choice 2
Cell: a = 4.261 Å, c = 8.809 Å
Th ×2 at 0.7500 0.7500 0.7560; neighbours 4 As at 3.03 Å, 5 Te at 3.22–3.37 Å, 4 Th at 4.26 Å
Te ×2 at 0.7500 0.7500 0.3734; neighbours 5 Th at 3.22–3.37 Å
As ×2 at 0.7500 0.2500 0.0000; neighbours 4 Th at 3.03 Å
Volume 80.0 Å³ per formula unit, formation energy -397 kJ/mol
Same arrangement of atoms: UAsTe

Relaxed crystal structures (±0.9 kcal/mol per atom)

Th2AsTe2
Space group P1 (No. 1), 5 atoms in the conventional cell
Cell: a = 3.877 Å, b = 3.937 Å, c = 16.035 Å, α = 89.69 °, β = 87.27 °, γ = 89.84 °
Th ×1 at 0.2223 0.7987 0.1198
Th ×1 at 0.7823 0.8012 0.8811
Te ×1 at 0.3063 0.3033 0.7801
Te ×1 at 0.6987 0.2967 0.2198
As ×1 at 0.4904 0.3001 0.9992
Volume 244.4 Å³ per formula unit, formation energy -135 kcal/mol

UAsTe
Space group I4/mmm (No. 139), 12 atoms in the conventional cell
Cell: a = 4.141 Å, c = 17.307 Å
U ×4 at 0.5000 0.5000 0.6206
Te ×4 at 0.5000 0.5000 0.8120
As ×4 at 0.5000 0.0000 0.0000
Volume 74.2 Å³ per formula unit, formation energy -73 kcal/mol

UAsTe
Space group P4/nmm (No. 129), 6 atoms in the conventional cell, origin choice 2
Cell: a = 4.120 Å, c = 8.821 Å
U ×2 at 0.2500 0.2500 0.2478
Te ×2 at 0.2500 0.2500 0.6259
As ×2 at 0.7500 0.2500 0.0000
Volume 74.9 Å³ per formula unit, formation energy -72 kcal/mol